# Relaxed crystal structure (computed, ±0.7 kcal/mol per atom)

ZnMn3Fe8O16
Space group R3m (No. 160), 84 atoms in the conventional cell
Cell: a = 5.989 Å, c = 29.336 Å
Mn ×3 at 0.0000 0.0000 0.6873; neighbours 4 O at 2.02 Å
Mn ×3 at 0.6667 0.3333 0.6458; neighbours 4 O at 2.02 Å
Mn ×3 at 0.0000 0.0000 0.8125; neighbours 4 O at 2.01 Å
Zn ×3 at 0.6667 0.3333 0.5209; neighbours 4 O at 1.98 Å
Fe ×3 at 0.3333 0.6667 0.6667; neighbours 6 O at 2.02 Å
Fe ×3 at 0.6667 0.3333 0.8333; neighbours 6 O at 2.02 Å
Fe ×9 at 0.6660 0.8330 0.5829; neighbours 6 O at 2.01–2.03 Å
Fe ×9 at 0.0005 0.5003 0.7504; neighbours 6 O at 2.01–2.03 Å
O ×3 at 0.0000 0.0000 0.6182; neighbours 3 Fe at 2.02 Å, 1 Mn at 2.03 Å
O ×3 at 0.3333 0.6667 0.7869; neighbours 1 Zn at 1.98 Å, 3 Fe at 2.03 Å
O ×9 at 0.3054 0.1527 0.5432; neighbours 1 Zn at 1.98 Å, 3 Fe at 2.03 Å
O ×9 at 0.6335 0.8168 0.7107; neighbours 3 Fe at 2.02 Å, 1 Mn at 2.02 Å
O ×3 at 0.3333 0.6667 0.5477; neighbours 3 Fe at 2.01 Å, 1 Mn at 2.01 Å
O ×3 at 0.6667 0.3333 0.7146; neighbours 1 Mn at 2.02 Å, 3 Fe at 2.03 Å
O ×9 at 0.0334 0.5167 0.6229; neighbours 1 Mn at 2.02 Å, 3 Fe at 2.02 Å
O ×9 at 0.3662 0.1831 0.7896; neighbours 3 Fe at 2.01 Å, 1 Mn at 2.01 Å
Volume 303.8 Å³ per formula unit, formation energy -1181 kcal/mol
Same arrangement of atoms: ZnCu3Cr8Se16, Co3NiCr8S16, Cu3NiCr8S16, CuMn3Fe8O16